Crystal structures (computed, from a machine-learned potential, ±0.7 kcal/mol per atom)

### Rb3TmF6
Space group I4/mmm (No. 139), 20 atoms in the conventional cell
Cell: a = 6.921 Å, c = 9.518 Å
Rb ×4; neighbours 8 F at 2.73–3.47 Å
Rb ×2; neighbours 2 F at 2.58 Å
Tm ×2; neighbours 6 F at 2.12–2.17 Å
F ×8; neighbours 1 Tm at 2.12 Å, 2 Rb at 2.73 Å
F ×4; neighbours 1 Tm at 2.17 Å, 5 Rb at 2.58–3.47 Å
Volume 228.0 Å³ per formula unit, formation energy -797 kcal/mol
Same arrangement of atoms: Rb3YF6, Rb3SmF6, Rb3UF6, K3YbF6

### Rb3TmF6
Space group Fm-3m (No. 225), 40 atoms in the conventional cell
Cell: a = 9.464 Å
Rb ×8; neighbours 12 F at 3.35 Å
Rb ×4; neighbours 6 F at 2.60 Å
Tm ×4; neighbours 6 F at 2.13 Å
F ×24; neighbours 1 Tm at 2.13 Å, 5 Rb at 2.60–3.35 Å
Volume 211.9 Å³ per formula unit, formation energy -808 kcal/mol
Same arrangement of atoms: Cs3InCl6, Rb3SbCl6, K3YF6, Cs3YF6


Crystal structure (±0.04 eV/atom)

### Rb3UF6
Space group I4/mmm (No. 139), 20 atoms in the conventional cell
Cell: a = 7.287 Å, c = 9.697 Å
Rb ×4; neighbours 8 F at 2.78–3.65 Å
Rb ×2; neighbours 2 F at 2.54 Å
U ×2; neighbours 6 F at 2.28–2.31 Å
F ×8; neighbours 1 U at 2.28 Å, 2 Rb at 2.78 Å
F ×4; neighbours 1 U at 2.31 Å, 5 Rb at 2.54–3.65 Å
Volume 257.5 Å³ per formula unit, formation energy -3.163 eV/atom
Same arrangement of atoms: Rb3GdF6, Rb3HoF6, Rb3SmF6, Rb3PrF6